# Crystal structures (calculated, ±0.05 eV/atom)

### Pd2PtCd
Space group I4/mmm (No. 139), 8 atoms in the conventional cell
Cell: a = 4.047 Å, c = 7.567 Å
Cd ×2 at 0.0000 0.0000 0.0000
Pd ×4 at 0.5000 0.0000 0.7500
Pt ×2 at 0.5000 0.5000 0.0000
Volume 62.0 Å³ per formula unit, formation energy -0.272 eV/atom

### Ni2Ta9S6
Space group P-62m (No. 189), 17 atoms in the conventional cell
Cell: a = 10.073 Å, c = 3.383 Å
Ta ×6 at 0.7358 0.1962 0.5000
Ta ×3 at 0.0000 0.4514 0.0000
Ni ×2 at 0.6667 0.3333 0.0000
S ×3 at 0.0000 0.7038 0.0000
S ×3 at 0.0000 0.2662 0.5000
Volume 297.3 Å³ per formula unit, formation energy -0.848 eV/atom